Polymorphs of Ag6Si2O7 (calculated, machine-learned potential, ±2 kcal/mol)

a) P2_1, 203.5 Å³ per formula unit, energy above the lowest 0.6 kcal/mol
   Si: 4 O at 1.61–1.67 Å
   Ag: 3 to 4 O at 2.11–2.75 Å
   O: 1 to 2 Si at 1.61–1.67 Å, 1 to 4 Ag at 2.11–2.75 Å

b) P2/c, 199.6 Å³ per formula unit, energy above the lowest 1.3 kcal/mol
   Si: 4 O at 1.61–1.65 Å
   Ag: 3 to 4 O at 2.16–2.58 Å
   O: 1 to 2 Si at 1.61–1.65 Å, 0 to 4 Ag at 2.16–2.58 Å

c) C2/m, 210.4 Å³ per formula unit, energy above the lowest 0.0 kcal/mol
   Si: 4 O at 1.61–1.66 Å
   Ag: 2 to 4 O at 2.03–2.64 Å
   O: 1 to 2 Si at 1.61–1.66 Å, 0 to 4 Ag at 2.03–2.64 Å